Polymorphs of LiMg6BO8 (computed, ±7 meV/atom)

a) Cm, 146.0 Å³ per formula unit, relative energy 0 meV/atom
   Li: 6 O at 2.04–2.21 Å
   Mg: 6 O at 1.94–2.56 Å
   B: 3 O at 1.35–1.46 Å
   O: 2 to 6 Mg at 1.94–2.56 Å, 0 to 2 Li at 2.04–2.21 Å, 0 to 1 B at 1.35–1.46 Å
b) Amm2, 142.2 Å³ per formula unit, relative energy 29 meV/atom
   Li: 4 O at 2.10–2.12 Å
   Mg: 6 O at 1.97–2.28 Å
   B: 4 O at 1.47–1.57 Å
   O: 0 to 1 B at 1.47–1.57 Å, 4 to 6 Mg at 1.97–2.28 Å, 0 to 2 Li at 2.10–2.12 Å


Polymorphs of LiMg6Bi

a) Amm2, 182.7 Å³ per formula unit, energy above the lowest 2 meV/atom
   Li: 2 Bi at 3.13 Å, 10 Mg at 3.15–3.25 Å
   Mg: 8 Mg at 3.10–3.19 Å, 2 Li at 3.19–3.25 Å, 2 Bi at 3.22 Å
   Mg: 8 Mg at 3.03–3.34 Å, 2 Li at 3.15 Å, 2 Bi at 3.20 Å
   Mg: 10 Mg at 3.14–3.24 Å, 2 Li at 3.18 Å
   Mg: 10 Mg at 3.11–3.34 Å, 2 Bi at 3.25 Å
   Bi: 2 Li at 3.13 Å, 10 Mg at 3.20–3.25 Å

b) Amm2, 182.2 Å³ per formula unit, energy above the lowest 0 meV/atom
   Li: 10 Mg at 3.11–3.30 Å, 2 Bi at 3.12 Å
   Mg: 8 Mg at 3.09–3.36 Å, 2 Li at 3.11–3.30 Å, 2 Bi at 3.23 Å
   Mg: 10 Mg at 3.15–3.24 Å, 2 Li at 3.23 Å
   Mg: 8 Mg at 3.12–3.23 Å, 2 Bi at 3.14–3.26 Å, 2 Li at 3.15 Å
   Mg: 10 Mg at 3.15–3.23 Å, 2 Bi at 3.23 Å
   Bi: 2 Li at 3.12 Å, 10 Mg at 3.14–3.26 Å


Polymorphs of LiMg6CoO8 (±10 kJ/mol)

A) P4/mmm, 144.3 Å³ per formula unit, energy above the lowest 0.0 kJ/mol
   Li: 6 O at 2.08–2.28 Å
   Mg: 6 O at 2.00–2.16 Å
   Co: 6 O at 1.88–2.08 Å
   O: 0 to 2 Co at 1.88–2.08 Å, 4 to 6 Mg at 2.00–2.16 Å, 0 to 2 Li at 2.08–2.28 Å
B) P4/mmm, 143.3 Å³ per formula unit, energy above the lowest 7.3 kJ/mol
   Li: 6 O at 2.07–2.15 Å
   Mg: 6 O at 2.05–2.18 Å
   Co: 6 O at 2.02–2.07 Å
   O: 0 to 2 Co at 2.02–2.07 Å, 2 to 6 Mg at 2.05–2.18 Å, 0 to 2 Li at 2.07–2.15 Å